# Lowest-energy products of mixtures of solids, 0 K (calculated)

P3N5 + SmN: no products of lower energy found
28 TaBr5 + 35 Ti → 13 Ta + 5 Ta3Br7 + 35 TiBr3   -7550 ± 80 kJ/mol
2 GeSe + Hf → 2 Ge + HfSe2   -351 ± 18 kJ/mol
3 PbS2 + 4 Eu → Pb + 4 EuS + 2 PbS   -1837 ± 40 kJ/mol

# Polymorphs of PNO (±7 meV/atom)

a) I2_12_12_1, 36.3 Å³ per formula unit, relative energy 0 meV/atom
   P: 2 N at 1.56 Å, 2 O at 1.59 Å
   N: 2 P at 1.56 Å
   O: 2 P at 1.59 Å
b) P1, 36.5 Å³ per formula unit, relative energy 17 meV/atom
   P: 1 to 3 N at 1.54–1.60 Å, 1 to 3 O at 1.56–1.64 Å
   N: 2 P at 1.54–1.60 Å
   O: 2 P at 1.56–1.64 Å
c) P-1, 46.0 Å³ per formula unit, relative energy 1665 meV/atom
   P: 0 to 1 O at 1.68 Å, 1 to 3 P at 2.15–2.29 Å, 0 to 2 N at 1.59 Å
   N: 1 to 2 O at 1.14–1.64 Å, 0 to 1 P at 1.59 Å
   O: 1 to 2 N at 1.14–1.64 Å, 0 to 1 P at 1.68 Å
d) P3_2, 32.8 Å³ per formula unit, relative energy 20 meV/atom
   P: 2 N at 1.56 Å, 2 O at 1.58–1.60 Å
   N: 2 P at 1.56 Å
   O: 2 P at 1.58–1.60 Å
e) Cc, 36.8 Å³ per formula unit, relative energy 5 meV/atom
   P: 2 N at 1.55 Å, 2 O at 1.59 Å
   N: 2 P at 1.55 Å
   O: 2 P at 1.59 Å
f) Cc, 33.0 Å³ per formula unit, relative energy 51 meV/atom
   P: 1 to 3 N at 1.53–1.59 Å, 1 to 3 O at 1.56–1.63 Å
   N: 2 P at 1.53–1.59 Å
   O: 2 P at 1.56–1.63 Å

# Crystal structures (±1.2 kcal/mol per atom)

### PNO4
Space group P1 (No. 1), 24 atoms in the conventional cell
Cell: a = 6.500 Å, b = 6.714 Å, c = 7.174 Å, α = 99.40 °, β = 94.60 °, γ = 91.01 °
P ×1 at 0.3657 0.2611 0.6386; neighbours 4 O at 1.48–1.62 Å
P ×1 at 0.6089 0.4481 0.9673; neighbours 4 O at 1.47–1.62 Å
P ×1 at 0.0403 0.5432 0.5309; neighbours 4 O at 1.47–1.63 Å
P ×1 at 0.9073 0.7556 0.8702; neighbours 4 O at 1.47–1.61 Å
N ×1 at 0.3476 0.8831 0.8986; neighbours 1 O at 1.08 Å
N ×1 at 0.6045 0.6809 0.3720; neighbours 1 O at 1.07 Å
N ×1 at 0.1931 0.2728 0.0866; neighbours 1 O at 1.07 Å
N ×1 at 0.8313 0.1246 0.5691; neighbours 1 O at 1.07 Å
O ×1 at 0.2388 0.1755 0.7730; neighbours 1 P at 1.49 Å
O ×1 at 0.7738 0.6339 0.9955; neighbours 2 P at 1.60 Å
O ×1 at 0.2191 0.3770 0.5045; neighbours 2 P at 1.60–1.63 Å
O ×1 at 0.7673 0.8430 0.7353; neighbours 1 P at 1.47 Å
O ×1 at 0.4915 0.1258 0.5119; neighbours 1 P at 1.48 Å
O ×1 at 0.4494 0.5198 0.1023; neighbours 1 P at 1.51 Å
O ×1 at 0.8443 0.4366 0.4432; neighbours 1 P at 1.49 Å
O ×1 at 0.0606 0.8852 0.0076; neighbours 1 P at 1.50 Å
O ×1 at 0.5052 0.4503 0.7552; neighbours 2 P at 1.62 Å
O ×1 at 0.7086 0.2553 0.9764; neighbours 1 P at 1.47 Å
O ×1 at 0.1124 0.7260 0.4646; neighbours 1 P at 1.47 Å
O ×1 at 0.0369 0.5780 0.7591; neighbours 2 P at 1.61 Å
O ×1 at 0.4961 0.6827 0.4768; neighbours 1 N at 1.07 Å
O ×1 at 0.4555 0.9406 0.0184; neighbours 1 N at 1.08 Å
O ×1 at 0.8788 0.0332 0.4437; neighbours 1 N at 1.07 Å
O ×1 at 0.0630 0.3679 0.0990; neighbours 1 N at 1.07 Å
Volume 76.9 Å³ per formula unit, formation energy -179 kcal/mol

### FeSnH12O6F6
Space group R-3 (No. 148), 78 atoms in the conventional cell
Cell: a = 9.749 Å, c = 10.046 Å
Fe ×3 at 0.3333 0.6667 0.1667; neighbours 6 O at 2.11 Å
Sn ×3 at 0.3333 0.6667 0.6667; neighbours 6 F at 1.96 Å
H ×18 at 0.5541 0.9568 0.2627; neighbours 1 O at 0.97 Å
H ×18 at 0.5195 0.8373 0.3790; neighbours 1 O at 0.97 Å
O ×18 at 0.5134 0.8460 0.2834; neighbours 2 H at 0.97 Å, 1 Fe at 2.11 Å
F ×18 at 0.8437 0.4791 0.2203; neighbours 1 Sn at 1.96 Å
Volume 275.6 Å³ per formula unit, formation energy -962 kcal/mol
Same arrangement of atoms: CoSnH12O6F6

### TbRe2SiC
Space group Cmcm (No. 63), 20 atoms in the conventional cell
Cell: a = 3.893 Å, b = 10.877 Å, c = 7.276 Å
Tb ×4 at 0.5000 0.0419 0.7500; neighbours 4 C at 2.70 Å, 3 Si at 3.02–3.10 Å, 10 Re at 3.31–3.39 Å, 4 Tb at 3.75–3.89 Å
Re ×8 at 0.5000 0.3263 0.5608; neighbours 1 C at 1.94 Å, 3 Si at 2.47 Å, 3 Re at 2.71–2.75 Å, 5 Tb at 3.31–3.39 Å
Si ×4 at 0.0000 0.2640 0.7500; neighbours 6 Re at 2.47 Å, 3 Tb at 3.02–3.10 Å
C ×4 at 0.5000 0.5000 0.0000; neighbours 2 Re at 1.94 Å, 4 Tb at 2.70 Å
Volume 77.0 Å³ per formula unit, formation energy -53 kcal/mol

### Na3ZrF7
Space group Cm (No. 8), 22 atoms in the conventional cell
Cell: a = 7.558 Å, b = 7.730 Å, c = 6.197 Å, β = 124.24 °
Na ×4 at 0.5066 0.7310 0.5109; neighbours 7 F at 2.31–2.47 Å
Na ×2 at 0.4816 0.0000 0.9457; neighbours 5 F at 2.23–2.27 Å
Zr ×2 at 0.9538 0.0000 0.9736; neighbours 7 F at 2.04–2.08 Å
F ×2 at 0.1457 0.0000 0.8360; neighbours 1 Zr at 2.05 Å, 3 Na at 2.23–2.44 Å
F ×4 at 0.3754 0.7309 0.7732; neighbours 1 Zr at 2.06 Å, 3 Na at 2.27–2.33 Å
F ×4 at 0.6570 0.6741 0.2525; neighbours 1 Zr at 2.04 Å, 2 Na at 2.31–2.47 Å
F ×2 at 0.6231 0.0000 0.7088; neighbours 1 Zr at 2.08 Å, 3 Na at 2.25–2.32 Å
F ×2 at 0.8428 0.0000 0.2125; neighbours 1 Zr at 2.07 Å, 3 Na at 2.26–2.36 Å
Volume 149.7 Å³ per formula unit, formation energy -887 kcal/mol

### Tc3Os
Space group P-6m2 (No. 187), 4 atoms in the conventional cell
Cell: a = 2.734 Å, c = 8.724 Å
Tc ×1 at 0.3333 0.6667 0.5000; neighbours 12 Tc at 2.70–2.73 Å
Tc ×2 at 0.0000 0.0000 0.2485; neighbours 3 Os at 2.68 Å, 9 Tc at 2.70–2.73 Å
Os ×1 at 0.3333 0.6667 0.0000; neighbours 6 Tc at 2.68 Å, 6 Os at 2.73 Å
Volume 56.5 Å³ per formula unit, formation energy -4 kcal/mol
Same arrangement of atoms: MgCd3, Tb3Pr, UHg3

### LiMg6Zr
Space group P-6m2 (No. 187), 8 atoms in the conventional cell
Cell: a = 6.380 Å, c = 5.030 Å
Li ×1 at 0.0000 0.0000 0.0000; neighbours 12 Mg at 3.12–3.19 Å
Mg ×3 at 0.3349 0.1675 0.5000; neighbours 2 Li at 3.12 Å, 8 Mg at 3.13–3.21 Å, 2 Zr at 3.19 Å
Mg ×3 at 0.0067 0.5034 0.0000; neighbours 2 Zr at 3.10 Å, 8 Mg at 3.13–3.25 Å, 2 Li at 3.19 Å
Zr ×1 at 0.3333 0.6667 0.5000; neighbours 12 Mg at 3.10–3.19 Å
Volume 177.3 Å³ per formula unit, formation energy 5 kcal/mol
Same arrangement of atoms: KMg6Ti, Mg6FeNi, CaMg6Nb, NaMg6Mo

# Lowest-energy products of mixtures of solids, 0 K

P3N5 + 2 Ca3N2 -> 3 Ca2PN3
Formation energies (eV): P3N5 -2.541; Ca3N2 -4.216; Ca2PN3 -7.415.
ΔE = 3×(-7.415) − 1×(-2.541) − 2×(-4.216) ≈ -11.27 ± 0.6 eV

2 CrO3 + 3 Hg -> 2 HgO + HgCr2O4
Formation energies (eV): CrO3 -6.08; Hg 0.00; HgO -0.93; HgCr2O4 -12.77.
ΔE = 2×(-0.93) + 1×(-12.77) − 2×(-6.08) − 3×(0.00) = -2.47 ± 0.2 eV

# Crystal structure (±3 kJ/mol per atom)

### Mg2N2S3O12
Space group P2_12_12_1 (No. 19), 76 atoms in the conventional cell
Cell: a = 9.998 Å, b = 10.017 Å, c = 10.022 Å
Mg ×4; neighbours 6 O at 1.95–2.23 Å
Mg ×4; neighbours 6 O at 1.93–2.26 Å
S ×4; neighbours 4 O at 1.43–1.50 Å
S ×4; neighbours 4 O at 1.46 Å
S ×4; neighbours 4 O at 1.43–1.51 Å
N ×4
N ×4
O ×4; neighbours 1 S at 1.43 Å, 1 Mg at 2.06 Å
O ×4; neighbours 1 S at 1.46 Å, 1 Mg at 1.95 Å
O ×4; neighbours 1 S at 1.43 Å, 1 Mg at 2.09 Å
O ×4; neighbours 1 S at 1.49 Å, 1 Mg at 2.22 Å
O ×4; neighbours 1 S at 1.46 Å, 1 Mg at 1.95 Å
O ×4; neighbours 1 S at 1.49 Å, 1 Mg at 2.23 Å
O ×4; neighbours 1 S at 1.50 Å, 1 Mg at 2.26 Å
O ×4; neighbours 1 S at 1.47 Å, 1 Mg at 1.96 Å
O ×4; neighbours 1 S at 1.51 Å, 1 Mg at 2.21 Å
O ×4; neighbours 1 S at 1.43 Å, 1 Mg at 2.02 Å
O ×4; neighbours 1 S at 1.46 Å, 1 Mg at 1.93 Å
O ×4; neighbours 1 S at 1.43 Å, 1 Mg at 2.05 Å
Volume 251.0 Å³ per formula unit, formation energy -1902 kJ/mol

# Polymorphs of LiNSO4 (±1.1 kcal/mol)

1) P2_1/c, 116.9 Å³ per formula unit, relative energy 12.2 kcal/mol; a = 8.431 Å, b = 5.360 Å, c = 20.693 Å, β = 90.1 °
   Li: 4 O at 1.88–2.00 Å
   S: 4 O at 1.43–1.51 Å
   N: 0 to 1 N at 1.11 Å
   O: 1 S at 1.43–1.51 Å, 1 Li at 1.88–2.00 Å

2) Pnma, 108.7 Å³ per formula unit, relative energy 69.8 kcal/mol; a = 7.944 Å, b = 5.646 Å, c = 9.697 Å
   Li: 4 O at 1.88–2.00 Å
   S: 4 O at 1.43–1.50 Å
   O: 1 S at 1.43–1.50 Å, 1 Li at 1.88–2.00 Å

3) P2_1, 97.6 Å³ per formula unit, relative energy 0.0 kcal/mol; a = 6.121 Å, b = 5.097 Å, c = 12.738 Å, β = 100.9 °
   Li: 4 O at 1.85–2.21 Å
   S: 4 O at 1.42–1.68 Å
   N: 0 to 1 O at 1.15 Å
   O: 0 to 1 N at 1.15 Å, 0 to 2 Li at 1.85–2.21 Å, 0 to 2 S at 1.42–1.68 Å

# Polymorphs of NS3 (±0.6 kcal/mol)

a) Pnma, 82.2 Å³ per formula unit, relative energy 6.8 kcal/mol; a = 8.595 Å, b = 12.601 Å, c = 6.075 Å
   S (0.642, 0.132, 0.838): 1 N at 1.61 Å, 1 S at 2.07 Å
   S (0.735, 0.121, 0.524): 2 S at 2.07 Å
   S (0.518, 0.132, 0.379): 1 N at 1.62 Å, 1 S at 2.07 Å
   N (0.576, 0.250, 0.879): 2 S at 1.61 Å
   N (0.447, 0.250, 0.412): 2 S at 1.62 Å

b) Pbca, 85.3 Å³ per formula unit, relative energy 0.0 kcal/mol; a = 7.623 Å, b = 12.921 Å, c = 13.850 Å
   S (0.086, 0.644, 0.986): 1 N at 1.66 Å, 1 S at 2.04 Å
   S (0.366, 0.902, 0.809): 2 S at 2.06 Å
   S (0.103, 0.628, 0.539): 2 N at 1.54 Å
   S (0.366, 0.644, 0.784): 1 N at 1.66 Å, 1 S at 2.04 Å
   S (0.447, 0.780, 0.724): 2 S at 2.04–2.06 Å
   S (0.090, 0.933, 0.614): 2 S at 2.04–2.06 Å
   N (0.005, 0.600, 0.633): 2 S at 1.54–1.66 Å
   N (0.151, 0.734, 0.497): 2 S at 1.54–1.66 Å

# Polymorphs of NS2O9 (±1.9 kcal/mol)

A) P-1, 165.1 Å³ per formula unit, relative energy 0.0 kcal/mol
   S: 4 O at 1.42–1.74 Å
   N: 2 O at 1.11 Å
   O: 0 to 2 S at 1.42–1.74 Å, 0 to 1 N at 1.11 Å

B) P-1, 204.1 Å³ per formula unit, relative energy 39.3 kcal/mol
   S: 2 to 3 O at 1.41–1.44 Å
   N: 2 O at 1.19 Å
   O: 0 to 1 S at 1.41–1.44 Å, 0 to 1 O at 1.21 Å, 0 to 1 N at 1.19 Å